# Crystal structures (calculated, machine-learned potential, ±0.03 eV/atom)

LiV3O2F6
Space group P-1 (No. 2), 24 atoms in the conventional cell
Cell: a = 5.082 Å, b = 7.057 Å, c = 7.317 Å, α = 78.67 °, β = 88.82 °, γ = 89.41 °
Li ×2 at 0.2232 0.1621 0.1655; neighbours 5 F at 1.92–2.22 Å, 1 O at 2.07 Å
V ×2 at 0.2830 0.6676 0.1847; neighbours 1 O at 1.83 Å, 5 F at 1.93–2.03 Å
V ×2 at 0.7569 0.8296 0.3256; neighbours 2 O at 1.82–2.04 Å, 4 F at 1.97–2.05 Å
V ×2 at 0.2513 0.6853 0.6863; neighbours 2 O at 1.83–1.99 Å, 4 F at 1.98–2.07 Å
O ×2 at 0.5878 0.5756 0.3001; neighbours 3 V at 1.83–2.04 Å
O ×2 at 0.1194 0.9277 0.6871; neighbours 2 V at 1.82–1.83 Å, 1 Li at 2.07 Å
F ×2 at 0.4241 0.9266 0.1953; neighbours 1 Li at 1.92 Å, 2 V at 1.99–2.01 Å
F ×2 at 0.9441 0.8016 0.0880; neighbours 2 V at 2.01–2.03 Å, 1 Li at 2.03 Å
F ×2 at 0.0935 0.6869 0.4278; neighbours 3 V at 2.03–2.07 Å
F ×2 at 0.0817 0.4236 0.1928; neighbours 2 V at 1.98–2.00 Å, 1 Li at 2.02 Å
F ×2 at 0.5834 0.3108 0.0674; neighbours 2 V at 1.93–2.01 Å, 1 Li at 2.16 Å
F ×2 at 0.5859 0.7976 0.5742; neighbours 2 V at 1.97 Å, 1 Li at 2.22 Å
Volume 128.6 Å³ per formula unit, formation energy -2.952 eV/atom

Li2VO2F
Space group C2/m (No. 12), 24 atoms in the conventional cell
Cell: a = 15.034 Å, b = 2.877 Å, c = 5.074 Å, β = 108.76 °
Li ×2 at 0.5000 0.0000 0.0000; neighbours 4 O at 2.09 Å, 2 F at 2.12 Å
Li ×2 at 0.5000 0.5000 0.5000; neighbours 4 F at 2.03 Å, 2 O at 2.07 Å
Li ×4 at 0.3309 0.5000 0.6668; neighbours 2 F at 2.07 Å, 4 O at 2.08–2.11 Å
V ×4 at 0.3348 0.0000 0.1566; neighbours 5 O at 1.95–2.04 Å, 1 F at 2.08 Å
O ×4 at 0.2546 0.5000 0.2424; neighbours 3 V at 2.01–2.04 Å, 3 Li at 2.08 Å
O ×4 at 0.5872 0.5000 0.9093; neighbours 2 V at 1.95 Å, 4 Li at 2.07–2.11 Å
F ×4 at 0.4158 0.0000 0.5749; neighbours 5 Li at 2.03–2.12 Å, 1 V at 2.08 Å
Volume 51.9 Å³ per formula unit, formation energy -2.688 eV/atom

LiV3OF11
Space group P1 (No. 1), 32 atoms in the conventional cell
Cell: a = 5.208 Å, b = 5.261 Å, c = 16.243 Å, α = 80.97 °, β = 88.94 °, γ = 88.93 °
Li ×1 at 0.7730 0.6501 0.1793; neighbours 4 F at 1.79–1.89 Å
Li ×1 at 0.2185 0.3423 0.8208; neighbours 4 F at 1.80–1.90 Å
V ×1 at 0.9973 0.3184 0.3606; neighbours 6 F at 1.74–1.95 Å
V ×1 at 0.5464 0.5349 0.9933; neighbours 2 O at 1.57–2.24 Å, 4 F at 1.78–1.89 Å
V ×1 at 0.4969 0.1726 0.6407; neighbours 6 F at 1.70–1.91 Å
V ×1 at 0.0480 0.0601 0.0080; neighbours 2 O at 1.60–2.56 Å, 4 F at 1.85–1.97 Å
V ×1 at 0.9933 0.6741 0.6399; neighbours 6 F at 1.74–1.95 Å
V ×1 at 0.4940 0.8198 0.3598; neighbours 6 F at 1.70–1.91 Å
O ×1 at 0.7977 0.6873 0.9656; neighbours 2 V at 1.57–2.56 Å
O ×1 at 0.2062 0.2910 0.0342; neighbours 2 V at 1.60–2.24 Å
F ×1 at 0.1971 0.6322 0.3395; neighbours 2 V at 1.91–1.95 Å
F ×1 at 0.6905 0.5095 0.3837; neighbours 2 V at 1.90–1.93 Å
F ×1 at 0.0858 0.2690 0.4644; neighbours 1 V at 1.74 Å
F ×1 at 0.5462 0.5442 0.1026; neighbours 1 V at 1.78 Å, 1 Li at 1.89 Å
F ×1 at 0.4091 0.1637 0.7480; neighbours 1 V at 1.79 Å, 1 Li at 1.88 Å
F ×1 at 0.0106 0.1461 0.8939; neighbours 1 Li at 1.80 Å, 1 V at 1.85 Å
F ×1 at 0.5821 0.1925 0.5383; neighbours 1 V at 1.70 Å
F ×1 at 0.9116 0.3812 0.2506; neighbours 1 V at 1.83 Å, 1 Li at 1.83 Å
F ×1 at 0.1969 0.9825 0.6273; neighbours 2 V at 1.90–1.94 Å
F ×1 at 0.3007 0.1295 0.3306; neighbours 2 V at 1.90–1.95 Å
F ×1 at 0.3193 0.8173 0.9815; neighbours 2 V at 1.87–1.97 Å
F ×1 at 0.6996 0.2041 0.0167; neighbours 2 V at 1.89–1.96 Å
F ×1 at 0.6893 0.8625 0.6697; neighbours 2 V at 1.90–1.95 Å
F ×1 at 0.7932 0.0102 0.3737; neighbours 2 V at 1.90–1.94 Å
F ×1 at 0.0764 0.6099 0.7502; neighbours 1 Li at 1.83 Å, 1 V at 1.83 Å
F ×1 at 0.4073 0.7996 0.4620; neighbours 1 V at 1.70 Å
F ×1 at 0.9805 0.8337 0.1045; neighbours 1 Li at 1.79 Å, 1 V at 1.85 Å
F ×1 at 0.5839 0.8293 0.2526; neighbours 1 V at 1.79 Å, 1 Li at 1.88 Å
F ×1 at 0.4476 0.4651 0.8945; neighbours 1 V at 1.79 Å, 1 Li at 1.90 Å
F ×1 at 0.9057 0.7242 0.5360; neighbours 1 V at 1.74 Å
F ×1 at 0.3007 0.4834 0.6171; neighbours 2 V at 1.90–1.93 Å
F ×1 at 0.7943 0.3598 0.6604; neighbours 2 V at 1.91–1.95 Å
Volume 219.7 Å³ per formula unit, formation energy -2.890 eV/atom

Li2VO2F
Space group P1 (No. 1), 24 atoms in the conventional cell
Cell: a = 5.069 Å, b = 5.841 Å, c = 7.208 Å, α = 90.11 °, β = 90.14 °, γ = 90.12 °
Li ×1 at 0.6475 0.9809 0.1428; neighbours 4 O at 1.87–2.39 Å, 2 F at 2.03–2.07 Å
Li ×1 at 0.3499 0.9790 0.8552; neighbours 4 O at 1.86–2.38 Å, 2 F at 2.02–2.06 Å
Li ×1 at 0.8366 0.2383 0.8578; neighbours 4 F at 1.89–2.25 Å, 2 O at 2.21–2.27 Å
Li ×1 at 0.1702 0.2455 0.1498; neighbours 3 F at 1.97–2.01 Å, 3 O at 2.12–2.26 Å
Li ×1 at 0.3303 0.5174 0.8662; neighbours 3 O at 1.86–2.35 Å, 3 F at 1.94–2.28 Å
Li ×1 at 0.6541 0.5182 0.1423; neighbours 4 O at 1.87–2.34 Å, 2 F at 2.04 Å
Li ×1 at 0.1989 0.7553 0.1429; neighbours 4 O at 1.86–2.42 Å, 2 F at 2.06–2.12 Å
Li ×1 at 0.8161 0.7588 0.8686; neighbours 3 O at 1.85–2.40 Å, 3 F at 1.96–2.25 Å
V ×1 at 0.9982 0.0014 0.4976; neighbours 6 O at 2.00–2.03 Å, 1 V at 2.88 Å
V ×1 at 0.4941 0.2417 0.4938; neighbours 5 O at 1.98 Å, 1 F at 2.12 Å, 2 V at 2.81–2.88 Å
V ×1 at 0.0119 0.5007 0.4953; neighbours 5 O at 1.98 Å, 1 F at 2.11 Å, 1 V at 2.87 Å
V ×1 at 0.4935 0.7611 0.4948; neighbours 5 O at 1.98–2.00 Å, 1 F at 2.14 Å, 2 V at 2.81–2.87 Å
O ×1 at 0.3228 0.0019 0.3390; neighbours 3 V at 1.99–2.01 Å, 3 Li at 2.11–2.18 Å
O ×1 at 0.6625 0.0038 0.6493; neighbours 3 V at 1.98–2.03 Å, 3 Li at 2.18–2.27 Å
O ×1 at 0.8303 0.2552 0.3528; neighbours 3 V at 1.99–2.00 Å, 3 Li at 2.26–2.39 Å
O ×1 at 0.1689 0.2534 0.6479; neighbours 3 V at 1.98–2.02 Å, 3 Li at 2.27–2.38 Å
O ×1 at 0.3451 0.4998 0.3498; neighbours 3 V at 1.98 Å, 3 Li at 2.17–2.25 Å
O ×1 at 0.8293 0.7463 0.3555; neighbours 3 V at 1.98–2.00 Å, 3 Li at 2.21–2.42 Å
O ×1 at 0.1684 0.7500 0.6469; neighbours 3 V at 1.98–2.02 Å, 3 Li at 2.21–2.40 Å
O ×1 at 0.5017 0.7480 0.9971; neighbours 6 Li at 1.85–1.87 Å
F ×1 at 0.0002 0.0059 0.9994; neighbours 6 Li at 1.89–2.07 Å
F ×1 at 0.5010 0.2493 0.9961; neighbours 6 Li at 1.97–2.04 Å
F ×1 at 0.6699 0.4988 0.6605; neighbours 3 V at 2.11–2.14 Å, 3 Li at 2.25–2.28 Å
F ×1 at 0.9987 0.4891 0.9986; neighbours 6 Li at 1.94–2.12 Å
Volume 53.4 Å³ per formula unit, formation energy -2.646 eV/atom

---

# Crystal structure (±0.7 kcal/mol per atom)

### Li3VO3F2
Space group P1 (No. 1), 9 atoms in the conventional cell
Cell: a = 3.081 Å, b = 5.123 Å, c = 5.799 Å, α = 93.97 °, β = 100.16 °, γ = 95.27 °
Li ×1 at 0.6518 0.1661 0.3973
Li ×1 at 0.4395 0.5795 0.1482
Li ×1 at 0.2601 0.6594 0.6374
V ×1 at 0.8804 0.0702 0.9150
O ×1 at 0.9809 0.4902 0.3237
O ×1 at 0.3921 0.8607 0.9662
O ×1 at 0.1083 0.2374 0.2251
F ×1 at 0.7624 0.8981 0.5832
F ×1 at 0.3782 0.3184 0.7976
Volume 89.4 Å³ per formula unit, formation energy -484 kcal/mol